Relaxed crystal structures (calculated, from a machine-learned potential, ±0.03 eV per atom)

### Pb9Ga8O21
Space group Pa-3 (No. 205), 152 atoms in the conventional cell
Cell: a = 13.395 Å
Ga ×24 at 0.7192 0.9538 0.6068; neighbours 4 O at 1.83–1.85 Å
Ga ×8 at 0.5773 0.5773 0.5773; neighbours 4 O at 1.79–1.85 Å
Pb ×24 at 0.7610 0.4608 0.8767; neighbours 5 O at 2.25–2.84 Å
Pb ×4 at 0.0000 0.0000 0.0000; neighbours 8 O at 2.52–2.71 Å
Pb ×8 at 0.7269 0.7269 0.7269; neighbours 3 O at 2.24 Å
O ×24 at 0.5585 0.5494 0.7114; neighbours 2 Ga at 1.85 Å, 1 Pb at 2.36 Å
O ×24 at 0.2061 0.1247 0.3097; neighbours 1 Ga at 1.83 Å, 3 Pb at 2.24–2.84 Å
O ×4 at 0.5000 0.5000 0.5000; neighbours 2 Ga at 1.79 Å
O ×24 at 0.8947 0.0081 0.1723; neighbours 2 Ga at 1.83 Å, 2 Pb at 2.71–2.75 Å
O ×8 at 0.8913 0.8913 0.8913; neighbours 4 Pb at 2.25–2.52 Å
Volume 600.8 Å³ per formula unit, formation energy -65.03 eV per formula unit

### Pb4GaSb3O13
Space group R3m (No. 160), 63 atoms in the conventional cell
Cell: a = 7.386 Å, c = 17.861 Å
Ga ×3 at 0.6667 0.3333 0.8325; neighbours 6 O at 1.99–2.02 Å
Sb ×9 at 0.3343 0.1671 0.6668; neighbours 6 O at 1.94–2.00 Å
Pb ×3 at 0.6667 0.3333 0.3306; neighbours 7 O at 2.25–2.62 Å
Pb ×9 at 0.3392 0.1696 0.1675; neighbours 7 O at 2.31–2.62 Å
O ×9 at 0.9333 0.4666 0.8936; neighbours 1 Sb at 1.95 Å, 1 Ga at 2.02 Å, 2 Pb at 2.61 Å
O ×9 at 0.4021 0.2011 0.0235; neighbours 2 Sb at 2.00 Å, 2 Pb at 2.60 Å
O ×9 at 0.4043 0.2022 0.7725; neighbours 1 Sb at 1.94 Å, 1 Ga at 1.99 Å, 2 Pb at 2.62 Å
O ×9 at 0.9279 0.4640 0.6443; neighbours 2 Sb at 1.98 Å, 2 Pb at 2.61 Å
O ×3 at 0.6667 0.3333 0.4568; neighbours 4 Pb at 2.25–2.31 Å
Volume 281.3 Å³ per formula unit, formation energy -33.56 eV per formula unit

### Pb2GaVO6
Space group Fm-3m (No. 225), 40 atoms in the conventional cell
Cell: a = 7.711 Å
V ×4 at 0.0000 0.5000 0.5000; neighbours 6 O at 1.88 Å
Ga ×4 at 0.0000 0.5000 0.0000; neighbours 6 O at 1.98 Å
Pb ×8 at 0.7500 0.2500 0.2500; neighbours 12 O at 2.73 Å
O ×24 at 0.7562 0.0000 0.0000; neighbours 1 V at 1.88 Å, 1 Ga at 1.98 Å, 4 Pb at 2.73 Å
Volume 114.6 Å³ per formula unit, formation energy -17.93 eV per formula unit

### Pr3GaO6
Space group Cmc2_1 (No. 36), 40 atoms in the conventional cell
Cell: a = 9.193 Å, b = 11.544 Å, c = 5.573 Å
Pr ×8 at 0.6930 0.6063 0.4712; neighbours 7 O at 2.28–2.67 Å
Pr ×4 at 0.0000 0.3950 0.4314; neighbours 7 O at 2.36–2.53 Å
Ga ×4 at 0.0000 0.1920 0.0081; neighbours 4 O at 1.84–1.87 Å
O ×8 at 0.8407 0.5134 0.2033; neighbours 4 Pr at 2.28–2.37 Å
O ×8 at 0.8464 0.2610 0.1755; neighbours 1 Ga at 1.87 Å, 3 Pr at 2.37–2.53 Å
O ×4 at 0.0000 0.0430 0.1380; neighbours 1 Ga at 1.87 Å, 4 Pr at 2.64–2.67 Å
O ×4 at 0.0000 0.2145 0.6813; neighbours 1 Ga at 1.84 Å, 3 Pr at 2.47–2.51 Å
Volume 147.8 Å³ per formula unit, formation energy -34.16 eV per formula unit

* * *

Relaxed crystal structures (±3 kJ/mol per atom)

Pr4Ga2O9
Space group P2_1/c (No. 14), 60 atoms in the conventional cell
Cell: a = 7.794 Å, b = 10.987 Å, c = 11.454 Å, β = 109.18 °
Pr ×4 at 0.8353 0.6224 0.4132; neighbours 7 O at 2.36–2.76 Å
Pr ×4 at 0.3335 0.6230 0.4271; neighbours 8 O at 2.34–2.91 Å
Pr ×4 at 0.0240 0.5883 0.8058; neighbours 6 O at 2.30–2.44 Å
Pr ×4 at 0.5216 0.6028 0.7834; neighbours 7 O at 2.32–2.58 Å
Ga ×4 at 0.6541 0.6850 0.1150; neighbours 4 O at 1.82–1.86 Å
Ga ×4 at 0.2179 0.6883 0.1275; neighbours 4 O at 1.81–1.85 Å
O ×4 at 0.5704 0.5089 0.3988; neighbours 4 Pr at 2.32–2.38 Å
O ×4 at 0.0759 0.4966 0.3956; neighbours 4 Pr at 2.37–2.45 Å
O ×4 at 0.7035 0.5304 0.1758; neighbours 1 Ga at 1.83 Å, 3 Pr at 2.44–2.76 Å
O ×4 at 0.6372 0.7288 0.9585; neighbours 1 Ga at 1.82 Å, 3 Pr at 2.36–2.80 Å
O ×4 at 0.2219 0.5304 0.1751; neighbours 1 Ga at 1.82 Å, 3 Pr at 2.39–2.91 Å
O ×4 at 0.4318 0.7477 0.1127; neighbours 2 Ga at 1.85 Å, 2 Pr at 2.46 Å
O ×4 at 0.0717 0.7329 0.9752; neighbours 1 Ga at 1.81 Å, 3 Pr at 2.36–2.78 Å
O ×4 at 0.7853 0.7771 0.2484; neighbours 1 Ga at 1.84 Å, 3 Pr at 2.30–2.58 Å
O ×4 at 0.2341 0.7763 0.2683; neighbours 1 Ga at 1.85 Å, 3 Pr at 2.35–2.56 Å
Volume 231.6 Å³ per formula unit, formation energy -4763 kJ/mol

PrGaO3
Space group Pnma (No. 62), 20 atoms in the conventional cell
Cell: a = 5.479 Å, b = 7.688 Å, c = 5.428 Å
Pr ×4 at 0.4606 0.2500 0.0082; neighbours 12 O at 2.36–3.29 Å
Ga ×4 at 0.5000 0.0000 0.5000; neighbours 6 O at 1.97 Å
O ×8 at 0.7891 0.9589 0.7112; neighbours 2 Ga at 1.97 Å, 4 Pr at 2.38–3.29 Å
O ×4 at 0.9833 0.7500 0.0772; neighbours 2 Ga at 1.97 Å, 4 Pr at 2.36–3.10 Å
Volume 57.2 Å³ per formula unit, formation energy -1482 kJ/mol